## Numbers of Se neighbours of Au, 30 sites with Se alone (calculated)

neighbours  share
2           57%
4           43%

---

## Relaxed crystal structure (±0.03 eV per atom)

### K3AuP2Se8
Space group Cc (No. 9), 56 atoms in the conventional cell
Cell: a = 7.064 Å, b = 12.383 Å, c = 18.477 Å, β = 95.89 °
K ×4 at 0.5729 0.0678 0.1070
K ×4 at 0.2095 0.1056 0.7543
K ×4 at 0.6928 0.2751 0.8965
P ×4 at 0.1332 0.4370 0.8771
P ×4 at 0.0508 0.2669 0.1243
Au ×4 at 0.0015 0.0483 0.9992
Se ×4 at 0.6632 0.1566 0.7243
Se ×4 at 0.9250 0.0042 0.8724
Se ×4 at 0.0125 0.3584 0.7790
Se ×4 at 0.4453 0.0468 0.9245
Se ×4 at 0.1764 0.2786 0.9393
Se ×4 at 0.2816 0.3319 0.0582
Se ×4 at 0.7683 0.3143 0.0816
Se ×4 at 0.0885 0.0878 0.1260
Volume 401.9 Å³ per formula unit, formation energy -8.94 eV per formula unit

---

## Crystal structures of LiAu4Se4Cl4O12 (±4 kcal/mol)

A) P1, 423.2 Å³ per formula unit, relative energy 2.0 kcal/mol
   Li: 1 O at 2.04 Å, 4 Cl at 2.47–2.64 Å
   Au: 2 to 4 O at 1.97–2.18 Å, 0 to 2 Cl at 2.26–2.41 Å
   Se: 3 O at 1.67–1.74 Å
   Cl: 1 Au at 2.26–2.41 Å, 0 to 2 Li at 2.47–2.64 Å
   O: 1 Se at 1.67–1.74 Å, 1 Au at 1.97–2.18 Å, 0 to 1 Li at 2.04 Å
B) P1, 439.2 Å³ per formula unit, relative energy 12.0 kcal/mol
   Li: 3 O at 1.82–1.98 Å
   Au: 2 to 4 O at 1.95–2.22 Å, 0 to 2 Cl at 2.26–2.34 Å
   Se: 3 O at 1.67–1.76 Å
   Cl: 1 Au at 2.26–2.34 Å
   O: 1 Se at 1.67–1.76 Å, 1 Au at 1.95–2.22 Å, 0 to 1 Li at 1.82–1.98 Å
C) P1, 438.4 Å³ per formula unit, relative energy 0.0 kcal/mol
   Li: 3 O at 1.86–1.97 Å, 1 Cl at 2.49 Å
   Au: 2 to 4 O at 1.96–2.28 Å, 0 to 2 Cl at 2.25–2.30 Å
   Se: 3 O at 1.67–1.75 Å
   Cl: 1 Au at 2.25–2.30 Å, 0 to 1 Li at 2.49 Å
   O: 1 Se at 1.67–1.75 Å, 0 to 1 Li at 1.86–1.97 Å, 1 Au at 1.96–2.28 Å

---

## Crystal structures of AuSe (±1.3 kJ/mol)

A) C2/m, 45.6 Å³ per formula unit, energy above the lowest 1.7 kJ/mol; a = 8.239 Å, b = 3.663 Å, c = 6.295 Å, β = 106.3 °
   Au (0.500, 0.000, 0.000): 4 Se at 2.48 Å
   Au (0.000, 0.000, 0.500): 2 Se at 2.42 Å
   Se (0.339, 0.500, 0.768): 3 Au at 2.42–2.48 Å

B) P6_3/mmc, 40.8 Å³ per formula unit, energy above the lowest 52.4 kJ/mol; a = 4.060 Å, c = 5.713 Å
   Au (0.000, 0.000, 0.000): 6 Se at 2.75 Å
   Se (0.333, 0.667, 0.250): 6 Au at 2.75 Å

C) C2/m, 45.6 Å³ per formula unit, energy above the lowest 0.0 kJ/mol; a = 12.101 Å, b = 3.693 Å, c = 8.372 Å, β = 102.9 °
   Au (0.541, 0.500, 0.296): 4 Se at 2.48 Å
   Au (0.851, 0.500, 0.990): 2 Se at 2.42 Å
   Se (0.903, 0.500, 0.286): 3 Au at 2.42–2.48 Å
   Se (0.680, 0.000, 0.306): 3 Au at 2.42–2.48 Å

---

## GAu2Si2 in I4/mmm (No. 139): G = Nd, Sm, Eu, Gd, Tb, Dy, Ho, Er and Yb (±0.05 eV/atom)

- NdAu2Si2: a 4.261 Å, c 10.170 Å, G–Si distance 3.23 Å, formation energy from the elements -0.623 eV/atom
- SmAu2Si2: a 4.242 Å, c 10.152 Å, G–Si distance 3.21 Å, formation energy from the elements -0.601 eV/atom
- EuAu2Si2: a 4.326 Å, c 10.099 Å, G–Si distance 3.27 Å, formation energy from the elements -0.493 eV/atom
- GdAu2Si2: a 4.229 Å, c 10.116 Å, G–Si distance 3.20 Å, formation energy from the elements -0.572 eV/atom
- TbAu2Si2: a 4.215 Å, c 10.123 Å, G–Si distance 3.19 Å, formation energy from the elements -0.561 eV/atom
- DyAu2Si2: a 4.214 Å, c 10.103 Å, G–Si distance 3.19 Å, formation energy from the elements -0.551 eV/atom
- HoAu2Si2: a 4.209 Å, c 10.092 Å, G–Si distance 3.19 Å, formation energy from the elements -0.537 eV/atom
- ErAu2Si2: a 4.198 Å, c 10.101 Å, G–Si distance 3.18 Å, formation energy from the elements -0.519 eV/atom
- YbAu2Si2: a 4.256 Å, c 10.051 Å, G–Si distance 3.22 Å, formation energy from the elements -0.457 eV/atom

---

## ZAu2Si2 in I4/mmm (No. 139): Z = Th, U, Np and Pu (±0.07 eV/atom)

| compound | a (Å) | c (Å) | volume per formula unit (Å³) | Z–Si distance (Å) | energy of formation (eV/atom) |
| --- | --- | --- | --- | --- | --- |
| ThAu2Si2 | 4.264 | 10.236 | 93.1 | 3.23 | -0.543 |
| UAu2Si2 | 4.177 | 10.356 | 90.3 | 3.17 | -0.344 |
| NpAu2Si2 | 4.200 | 10.292 | 90.8 | 3.18 | -0.395 |
| PuAu2Si2 | 4.202 | 10.270 | 90.7 | 3.18 | -0.473 |

---

## Crystal structures of SmAu (±1.3 kJ/mol)

a) Pnma, 48.8 Å³ per formula unit, energy above the lowest 0.0 kJ/mol
   Sm: 7 Au at 3.04–3.10 Å, 10 Sm at 3.81–4.67 Å
   Au: 2 Au at 2.97 Å, 7 Sm at 3.04–3.10 Å
b) Pm-3m, 47.1 Å³ per formula unit, energy above the lowest 4.4 kJ/mol
   Sm: 8 Au at 3.13 Å, 6 Sm at 3.61 Å
   Au: 8 Sm at 3.13 Å
c) Cmcm, 48.8 Å³ per formula unit, energy above the lowest 0.1 kJ/mol
   Sm: 7 Au at 3.06–3.12 Å, 10 Sm at 3.80–4.64 Å
   Au: 2 Au at 2.98 Å, 7 Sm at 3.06–3.12 Å

---

## Relaxed crystal structures (±0.05 eV/atom)

SmAgAu2
Space group Fm-3m (No. 225), 16 atoms in the conventional cell
Cell: a = 6.877 Å
Sm ×4 at 0.0000 0.0000 0.0000
Ag ×4 at 0.5000 0.5000 0.5000
Au ×8 at 0.2500 0.7500 0.2500
Volume 81.3 Å³ per formula unit, formation energy −0.532 eV/atom

---

CaTiO3
Space group Pm-3m (No. 221), 5 atoms in the conventional cell
Cell: a = 3.839 Å
Ca ×1 at 0.0000 0.0000 0.0000
Ti ×1 at 0.5000 0.5000 0.5000
O ×3 at 0.5000 0.0000 0.5000
Volume 56.6 Å³ per formula unit, formation energy −3.393 eV/atom

---

BaBi2I2O2
Space group P1 (No. 1), 7 atoms in the conventional cell
Cell: a = 4.357 Å, b = 6.026 Å, c = 8.253 Å, α = 78.32 °, β = 85.54 °, γ = 86.46 °
Ba ×1 at 0.8211 0.7026 0.8040
Bi ×1 at 0.3394 0.4454 0.1821
Bi ×1 at 0.0498 0.0741 0.0464
I ×1 at 0.3622 0.2681 0.6864
I ×1 at 0.7425 0.8216 0.3747
O ×1 at 0.8036 0.4026 0.0846
O ×1 at 0.3040 0.7082 0.9765
Volume 211.3 Å³ per formula unit, formation energy −1.334 eV/atom

---

Cs3O
Space group P6_3/mcm (No. 193), 8 atoms in the conventional cell
Cell: a = 8.700 Å, c = 7.369 Å
Cs ×6 at 0.0000 0.2488 0.2500
O ×2 at 0.0000 0.0000 0.5000
Volume 241.5 Å³ per formula unit, formation energy −0.895 eV/atom

---

## Relaxed crystal structure

### SmAuAs2
Space group Cmce (No. 64), 32 atoms in the conventional cell
Cell: a = 5.677 Å, b = 5.709 Å, c = 20.127 Å
Sm ×8; neighbours 8 As at 2.95–3.14 Å, 4 Au at 3.34–3.35 Å, 4 Sm at 4.03 Å
As ×8; neighbours 4 Au at 2.74–2.76 Å, 4 Sm at 2.95–2.97 Å
As ×8; neighbours 1 As at 2.55 Å, 4 Sm at 3.08–3.14 Å
Au ×8; neighbours 4 As at 2.74–2.76 Å, 4 Au at 2.84–2.85 Å, 4 Sm at 3.34–3.35 Å
Volume 81.6 Å³ per formula unit, formation energy -0.867 eV/atom

---

## Crystal structures of SmAuAs2 (±3 kJ/mol)

A) Pnma, 81.7 Å³ per formula unit, energy above the lowest 0.0 kJ/mol
   Sm: 8 As at 2.95–3.15 Å, 4 Au at 3.33–3.35 Å, 4 Sm at 4.01–4.04 Å
   As: 2 As at 2.61 Å, 4 Sm at 3.04–3.15 Å
   As: 4 Au at 2.74–2.78 Å, 4 Sm at 2.95 Å
   Au: 4 As at 2.74–2.78 Å, 4 Au at 2.85 Å, 4 Sm at 3.33–3.35 Å

B) Pbcm, 81.8 Å³ per formula unit, energy above the lowest 0.2 kJ/mol
   Sm: 8 As at 2.94–3.13 Å, 4 Au at 3.31 Å, 4 Sm at 4.03 Å
   Sm: 8 As at 2.96–3.16 Å, 4 Au at 3.36–3.38 Å, 4 Sm at 4.03 Å
   As: 4 Au at 2.74–2.76 Å, 4 Sm at 2.94–2.98 Å
   As: 4 Au at 2.75–2.77 Å, 4 Sm at 2.95 Å
   As: 2 As at 2.56–2.62 Å, 4 Sm at 3.04–3.16 Å
   Au: 4 As at 2.75 Å, 4 Au at 2.84–2.87 Å, 4 Sm at 3.32–3.36 Å
   Au: 4 As at 2.74–2.77 Å, 4 Au at 2.84–2.87 Å, 4 Sm at 3.31–3.38 Å

C) Cmce, 81.6 Å³ per formula unit, energy above the lowest 0.6 kJ/mol
   Sm: 8 As at 2.95–3.14 Å, 4 Au at 3.34–3.35 Å, 4 Sm at 4.03 Å
   As: 4 Au at 2.74–2.76 Å, 4 Sm at 2.95–2.97 Å
   As: 1 As at 2.55 Å, 4 Sm at 3.08–3.14 Å
   Au: 4 As at 2.74–2.76 Å, 4 Au at 2.84–2.85 Å, 4 Sm at 3.34–3.35 Å

D) P2_1/m, 81.7 Å³ per formula unit, energy above the lowest 0.0 kJ/mol
   Sm: 8 As at 2.95–3.15 Å, 4 Au at 3.34 Å, 4 Sm at 4.01–4.04 Å
   As: 2 As at 2.61 Å, 4 Sm at 3.04–3.15 Å
   As: 4 Au at 2.75–2.77 Å, 4 Sm at 2.95 Å
   Au: 4 As at 2.75–2.77 Å, 4 Au at 2.84 Å, 4 Sm at 3.34 Å